Crystal structures (calculated, from a machine-learned potential, ±0.03 eV/atom)

### LiBa6IrNb2Cl2O12
Space group P3m1 (No. 156), 24 atoms in the conventional cell
Cell: a = 5.821 Å, c = 15.305 Å
Ba ×1 at 0.0000 0.0000 0.3658
Ba ×1 at 0.0000 0.0000 0.7868
Ba ×1 at 0.3333 0.6667 0.6347
Ba ×1 at 0.3333 0.6667 0.8932
Ba ×1 at 0.0000 0.0000 0.0652
Ba ×1 at 0.3333 0.6667 0.2325
Li ×1 at 0.3333 0.6667 0.0643
Nb ×1 at 0.6667 0.3333 0.8175
Nb ×1 at 0.6667 0.3333 0.1851
Ir ×1 at 0.6667 0.3333 0.0003
Cl ×1 at 0.3333 0.6667 0.4290
Cl ×1 at 0.0000 0.0000 0.5791
O ×3 at 0.8207 0.6415 0.9115
O ×3 at 0.9959 0.4980 0.7578
O ×3 at 0.8288 0.6575 0.2457
O ×3 at 0.5089 0.0178 0.0896
Volume 449.1 Å³ per formula unit, formation energy -2.786 eV/atom

---

### Ba6MgIrNb2Cl2O12
Space group P3m1 (No. 156), 24 atoms in the conventional cell
Cell: a = 5.848 Å, c = 15.619 Å
Ba ×1 at 0.6667 0.3333 0.3702
Ba ×1 at 0.6667 0.3333 0.7824
Ba ×1 at 0.0000 0.0000 0.6335
Ba ×1 at 0.0000 0.0000 0.8725
Ba ×1 at 0.6667 0.3333 0.0468
Ba ×1 at 0.0000 0.0000 0.2429
Mg ×1 at 0.0000 0.0000 0.0593
Nb ×1 at 0.3333 0.6667 0.8166
Nb ×1 at 0.3333 0.6667 0.1940
Ir ×1 at 0.3333 0.6667 0.0009
Cl ×1 at 0.0000 0.0000 0.4325
Cl ×1 at 0.6667 0.3333 0.5786
O ×3 at 0.4854 0.9707 0.9103
O ×3 at 0.6567 0.8283 0.7527
O ×3 at 0.4940 0.9881 0.2529
O ×3 at 0.1802 0.3603 0.0964
Volume 462.7 Å³ per formula unit, formation energy -2.664 eV/atom

---

### Ba6MgIrNb2Cl2O12
Space group R3m (No. 160), 72 atoms in the conventional cell
Cell: a = 5.858 Å, c = 45.666 Å
Ba ×3 at 0.0000 0.0000 0.1475
Ba ×3 at 0.0000 0.0000 0.2813
Ba ×3 at 0.3333 0.6667 0.2297
Ba ×3 at 0.3333 0.6667 0.3244
Ba ×3 at 0.3333 0.6667 0.0349
Ba ×3 at 0.6667 0.3333 0.0882
Mg ×3 at 0.3333 0.6667 0.1159
Nb ×3 at 0.6667 0.3333 0.2888
Nb ×3 at 0.0000 0.0000 0.0739
Ir ×3 at 0.0000 0.0000 0.0176
Cl ×3 at 0.6667 0.3333 0.1573
Cl ×3 at 0.0000 0.0000 0.2142
O ×9 at 0.8201 0.6401 0.3221
O ×9 at 0.9959 0.4979 0.2706
O ×9 at 0.1581 0.3161 0.0993
O ×9 at 0.8424 0.6848 0.0465
Volume 452.3 Å³ per formula unit, formation energy -2.792 eV/atom

---

### Ba6MgIrNb2Cl2O12
Space group Cm (No. 8), 48 atoms in the conventional cell
Cell: a = 10.702 Å, b = 5.811 Å, c = 15.197 Å, β = 100.30 °
Ba ×2 at 0.1917 0.5000 0.3548
Ba ×2 at 0.1677 0.5000 0.7661
Ba ×2 at 0.3083 0.0000 0.6358
Ba ×2 at 0.3957 0.0000 0.8907
Ba ×2 at 0.1350 0.5000 0.0920
Ba ×2 at 0.3407 0.0000 0.2334
Mg ×2 at 0.2285 0.0000 0.0208
Nb ×2 at 0.0221 0.0000 0.8188
Nb ×2 at 0.4764 0.5000 0.1739
Ir ×2 at 0.4682 0.5000 0.0018
Cl ×2 at 0.3130 0.0000 0.4320
Cl ×2 at 0.1884 0.5000 0.5667
O ×4 at 0.0899 0.7848 0.9353
O ×4 at 0.4568 0.2420 0.7490
O ×4 at 0.0485 0.7450 0.2406
O ×2 at 0.1834 0.0000 0.7741
O ×4 at 0.3661 0.7399 0.0662
O ×2 at 0.3236 0.5000 0.2311
O ×2 at 0.1451 0.0000 0.1206
O ×2 at 0.3618 0.5000 0.8692
Volume 465.0 Å³ per formula unit, formation energy -2.702 eV/atom

Polymorphs of Ba6CaIrNb2Cl2O12 (±7 meV/atom)

a) P1, 479.3 Å³ per formula unit, energy above the lowest 0 meV/atom
   Ba: 3 to 10 O at 2.55–3.57 Å, 0 to 3 Cl at 3.05–3.35 Å
   Ca: 5 O at 2.25–2.35 Å
   Nb: 6 O at 1.88–2.19 Å
   Ir: 4 O at 2.00–2.09 Å
   Cl: 4 Ba at 3.05–3.35 Å
   O: 0 to 1 Ir at 2.00–2.09 Å, 1 Nb at 1.88–2.19 Å, 0 to 1 Ca at 2.25–2.35 Å, 3 to 4 Ba at 2.55–3.57 Å
b) P1, 476.7 Å³ per formula unit, energy above the lowest 46 meV/atom
   Ba: 3 to 9 O at 2.52–3.32 Å, 0 to 4 Cl at 3.06–3.78 Å
   Ca: 5 O at 2.29–2.50 Å
   Nb: 6 O at 1.86–2.37 Å
   Ir: 3 O at 1.83–2.09 Å
   Cl: 5 Ba at 3.06–3.78 Å
   O: 1 Nb at 1.86–2.37 Å, 0 to 1 Ca at 2.29–2.50 Å, 3 to 4 Ba at 2.52–3.32 Å, 0 to 1 Ir at 1.83–2.09 Å
c) P1, 472.8 Å³ per formula unit, energy above the lowest 28 meV/atom
   Ba: 3 to 12 O at 2.54–3.58 Å, 0 to 4 Cl at 3.07–3.69 Å
   Ca: 3 O at 2.15 Å, 1 Cl at 2.73 Å
   Nb: 6 O at 1.87–2.19 Å, 1 Ir at 2.57–2.82 Å
   Ir: 6 O at 2.05–2.08 Å, 2 Nb at 2.57–2.82 Å
   Cl: 0 to 1 Ca at 2.73 Å, 3 to 5 Ba at 3.07–3.69 Å
   O: 0 to 1 Ir at 2.05–2.08 Å, 1 Nb at 1.87–2.19 Å, 4 Ba at 2.54–3.58 Å, 0 to 1 Ca at 2.15 Å